# Crystal structures (computed, ±5 kJ/mol per atom)

### Sr2FeSO3
Space group P4/nmm (No. 129), 14 atoms in the conventional cell, origin choice 2
Cell: a = 3.959 Å, c = 13.416 Å
Sr ×2 at 0.2500 0.2500 0.1400; neighbours 4 O at 2.66 Å, 5 S at 2.86–3.15 Å
Sr ×2 at 0.2500 0.2500 0.3998; neighbours 9 O at 2.45–2.81 Å
Fe ×2 at 0.7500 0.7500 0.2766; neighbours 5 O at 1.89–1.98 Å, 1 S at 2.44 Å
S ×2 at 0.7500 0.7500 0.0946; neighbours 1 Fe at 2.44 Å, 5 Sr at 2.86–3.15 Å
O ×4 at 0.2500 0.7500 0.2721; neighbours 2 Fe at 1.98 Å, 4 Sr at 2.62–2.66 Å
O ×2 at 0.7500 0.7500 0.4173; neighbours 1 Fe at 1.89 Å, 5 Sr at 2.45–2.81 Å
Volume 105.2 Å³ per formula unit, formation energy -1526 kJ/mol

### Li5VP3O12
Space group P1 (No. 1), 42 atoms in the conventional cell
Cell: a = 8.282 Å, b = 8.350 Å, c = 8.753 Å, α = 115.01 °, β = 90.47 °, γ = 119.66 °
Li ×1 at 0.1100 0.9553 0.4176; neighbours 4 O at 1.82–2.06 Å
Li ×1 at 0.9446 0.3163 0.9342; neighbours 3 O at 1.90 Å
Li ×1 at 0.3490 0.9586 0.9196; neighbours 4 O at 1.87–2.10 Å
Li ×1 at 0.4415 0.9067 0.3072; neighbours 3 O at 1.91–1.97 Å
Li ×1 at 0.3120 0.6156 0.9326; neighbours 3 O at 1.82–1.86 Å
Li ×1 at 0.5592 0.1372 0.7468; neighbours 5 O at 1.92–2.37 Å
Li ×1 at 0.6849 0.3805 0.1245; neighbours 3 O at 1.89–1.95 Å
Li ×1 at 0.8466 0.4025 0.6443; neighbours 5 O at 1.95–2.42 Å
Li ×1 at 0.4727 0.5938 0.3940; neighbours 4 O at 1.87–2.07 Å
Li ×1 at 0.6121 0.5299 0.8800; neighbours 4 O at 1.90–2.04 Å
V ×1 at 0.1018 0.2138 0.3011; neighbours 6 O at 1.81–1.99 Å
V ×1 at 0.8990 0.7982 0.6981; neighbours 6 O at 1.79–2.04 Å
P ×1 at 0.0052 0.7259 0.0260; neighbours 4 O at 1.51–1.58 Å
P ×1 at 0.5107 0.3185 0.4841; neighbours 4 O at 1.50–1.58 Å
P ×1 at 0.2013 0.7104 0.5199; neighbours 4 O at 1.50–1.59 Å
P ×1 at 0.2809 0.2657 0.9862; neighbours 4 O at 1.51–1.55 Å
P ×1 at 0.7120 0.9778 0.9886; neighbours 4 O at 1.50–1.57 Å
P ×1 at 0.8145 0.0297 0.5256; neighbours 4 O at 1.51–1.56 Å
O ×1 at 0.1490 0.0234 0.8591; neighbours 1 P at 1.55 Å, 1 V at 1.92 Å, 1 Li at 2.10 Å
O ×1 at 0.0225 0.9136 0.1875; neighbours 1 P at 1.54 Å, 1 Li at 1.96 Å, 1 V at 1.99 Å
O ×1 at 0.1999 0.7674 0.9983; neighbours 1 P at 1.52 Å, 2 Li at 1.83–1.88 Å
O ×1 at 0.4831 0.3363 0.9645; neighbours 1 P at 1.52 Å, 3 Li at 1.90–2.27 Å
O ×1 at 0.2216 0.8107 0.4066; neighbours 1 P at 1.51 Å, 2 Li at 1.82–1.97 Å
O ×1 at 0.5622 0.3086 0.6450; neighbours 1 P at 1.51 Å, 3 Li at 1.96–2.08 Å
O ×1 at 0.2006 0.5079 0.4164; neighbours 1 P at 1.54 Å, 1 V at 1.90 Å, 1 Li at 2.04 Å
O ×1 at 0.6355 0.5532 0.5239; neighbours 1 P at 1.56 Å, 1 Li at 1.99 Å, 1 V at 2.04 Å
O ×1 at 0.5346 0.1754 0.3248; neighbours 1 P at 1.50 Å, 1 Li at 1.91 Å
O ×1 at 0.3610 0.8527 0.6875; neighbours 1 P at 1.50 Å, 2 Li at 1.87–1.92 Å
O ×1 at 0.9387 0.1741 0.4500; neighbours 1 P at 1.55 Å, 1 V at 1.89 Å, 1 Li at 2.42 Å
O ×1 at 0.9269 0.9362 0.5566; neighbours 1 P at 1.56 Å, 1 Li at 1.94 Å, 1 V at 1.97 Å
O ×1 at 0.2959 0.2983 0.1750; neighbours 1 P at 1.55 Å, 1 V at 1.97 Å, 1 Li at 2.07 Å
O ×1 at 0.8796 0.6775 0.8572; neighbours 1 P at 1.58 Å, 2 Li at 1.99–2.14 Å, 1 V at 2.00 Å
O ×1 at 0.8924 0.5308 0.0461; neighbours 1 P at 1.51 Å, 2 Li at 1.90 Å
O ×1 at 0.1998 0.3791 0.9545; neighbours 1 P at 1.51 Å, 2 Li at 1.82–1.90 Å
O ×1 at 0.5806 0.7784 0.9952; neighbours 1 P at 1.50 Å, 2 Li at 1.86–2.04 Å
O ×1 at 0.6333 0.1059 0.9906; neighbours 1 P at 1.50 Å, 3 Li at 1.89–2.37 Å
O ×1 at 0.2952 0.2578 0.4584; neighbours 1 P at 1.58 Å, 1 V at 1.88 Å, 1 Li at 2.06 Å
O ×1 at 0.9995 0.6421 0.5645; neighbours 1 P at 1.59 Å, 1 V at 1.89 Å, 1 Li at 2.19 Å
O ×1 at 0.8089 0.1832 0.6967; neighbours 1 P at 1.53 Å, 3 Li at 1.90–2.00 Å
O ×1 at 0.6151 0.8551 0.4015; neighbours 1 P at 1.51 Å, 2 Li at 1.87–1.96 Å
O ×1 at 0.9096 0.1358 0.1321; neighbours 1 P at 1.56 Å, 1 V at 1.81 Å
O ×1 at 0.7786 0.9177 0.8171; neighbours 1 P at 1.57 Å, 1 V at 1.79 Å
Volume 229.1 Å³ per formula unit, formation energy -5201 kJ/mol

### Tb2MnSbO7
Space group Imma (No. 74), 44 atoms in the conventional cell
Cell: a = 7.069 Å, b = 7.388 Å, c = 10.248 Å
Tb ×4 at 0.7500 0.7500 0.7500; neighbours 8 O at 2.19–2.52 Å
Tb ×4 at 0.5000 0.5000 0.0000; neighbours 8 O at 2.24–2.53 Å
Mn ×4 at 0.2500 0.2500 0.7500; neighbours 6 O at 1.95–2.08 Å
Sb ×4 at 0.5000 0.5000 0.5000; neighbours 6 O at 1.95–2.00 Å
O ×4 at 0.0000 0.7500 0.6231; neighbours 4 Tb at 2.19–2.24 Å
O ×4 at 0.5000 0.7500 0.5745; neighbours 2 Sb at 2.00 Å, 2 Tb at 2.52 Å
O ×4 at 0.0000 0.2500 0.6691; neighbours 2 Mn at 1.95 Å, 2 Tb at 2.53 Å
O ×16 at 0.7943 0.4678 0.8746; neighbours 1 Sb at 1.95 Å, 1 Mn at 2.08 Å, 2 Tb at 2.46 Å
Volume 133.8 Å³ per formula unit, formation energy -3027 kJ/mol

### CoW3P6O24
Space group P1 (No. 1), 34 atoms in the conventional cell
Cell: a = 8.473 Å, b = 8.511 Å, c = 8.790 Å, α = 61.12 °, β = 89.85 °, γ = 60.16 °
Co ×1 at 0.8607 0.2823 0.5790; neighbours 6 O at 2.04–2.09 Å
P ×1 at 0.7440 0.7784 0.2587; neighbours 4 O at 1.47–1.57 Å
P ×1 at 0.0295 0.2213 0.2521; neighbours 4 O at 1.47–1.60 Å
P ×1 at 0.4740 0.4904 0.2583; neighbours 4 O at 1.47–1.57 Å
P ×1 at 0.5344 0.5008 0.7491; neighbours 4 O at 1.47–1.57 Å
P ×1 at 0.9694 0.7823 0.7484; neighbours 4 O at 1.47–1.56 Å
P ×1 at 0.2498 0.2205 0.7419; neighbours 4 O at 1.47–1.58 Å
W ×1 at 0.1447 0.7091 0.4295; neighbours 6 O at 1.89–1.99 Å
W ×1 at 0.3579 0.2835 0.0742; neighbours 6 O at 1.86–1.90 Å
W ×1 at 0.6403 0.7179 0.9216; neighbours 6 O at 1.87–1.99 Å
O ×1 at 0.3260 0.2080 0.9141; neighbours 1 P at 1.58 Å, 1 W at 1.87 Å
O ×1 at 0.4789 0.4065 0.9246; neighbours 1 P at 1.56 Å, 1 W at 1.90 Å
O ×1 at 0.9396 0.7532 0.2908; neighbours 1 P at 1.57 Å, 1 W at 1.89 Å
O ×1 at 0.1212 0.5570 0.9264; neighbours 1 P at 1.56 Å, 1 W at 1.89 Å
O ×1 at 0.5951 0.0123 0.2159; neighbours 1 P at 1.57 Å, 1 W at 1.88 Å
O ×1 at 0.7283 0.6191 0.4174; neighbours 1 P at 1.47 Å, 1 Co at 2.09 Å
O ×1 at 0.0387 0.0220 0.2878; neighbours 1 P at 1.53 Å, 1 W at 1.97 Å
O ×1 at 0.2263 0.1801 0.2136; neighbours 1 P at 1.60 Å, 1 W at 1.86 Å
O ×1 at 0.3961 0.3775 0.2177; neighbours 1 P at 1.57 Å, 1 W at 1.89 Å
O ×1 at 0.3430 0.6545 0.5876; neighbours 1 P at 1.57 Å, 1 W at 1.89 Å
O ×1 at 0.6870 0.3248 0.7374; neighbours 1 P at 1.47 Å, 1 Co at 2.04 Å
O ×1 at 0.9866 0.7491 0.5923; neighbours 1 P at 1.52 Å, 1 W at 1.99 Å
O ×1 at 0.0201 0.2545 0.4025; neighbours 1 P at 1.47 Å, 1 Co at 2.08 Å
O ×1 at 0.3047 0.6680 0.2710; neighbours 1 P at 1.54 Å, 1 W at 1.97 Å
O ×1 at 0.6493 0.3231 0.4160; neighbours 1 P at 1.47 Å, 1 Co at 2.07 Å
O ×1 at 0.5726 0.6552 0.7550; neighbours 1 P at 1.52 Å, 1 W at 1.95 Å
O ×1 at 0.7772 0.8111 0.7781; neighbours 1 P at 1.56 Å, 1 W at 1.87 Å
O ×1 at 0.9886 0.9514 0.7318; neighbours 1 P at 1.47 Å, 1 Co at 2.06 Å
O ×1 at 0.2619 0.3932 0.5765; neighbours 1 P at 1.54 Å, 1 W at 1.97 Å
O ×1 at 0.4031 0.0032 0.7694; neighbours 1 P at 1.53 Å, 1 W at 1.93 Å
O ×1 at 0.8741 0.4158 0.0679; neighbours 1 P at 1.53 Å, 1 W at 1.98 Å
O ×1 at 0.0589 0.2613 0.7332; neighbours 1 P at 1.47 Å, 1 Co at 2.04 Å
O ×1 at 0.5094 0.6194 0.0786; neighbours 1 P at 1.56 Å, 1 W at 1.91 Å
O ×1 at 0.7089 0.7932 0.0816; neighbours 1 P at 1.52 Å, 1 W at 1.99 Å
Volume 457.2 Å³ per formula unit, formation energy -7369 kJ/mol

### Na2CuErCl6
Space group Fm-3m (No. 225), 40 atoms in the conventional cell
Cell: a = 10.130 Å
Na ×8 at 0.2500 0.7500 0.7500
Er ×4 at 0.5000 0.0000 0.0000; neighbours 6 Cl at 2.57 Å
Cu ×4 at 0.0000 0.0000 0.0000; neighbours 6 Cl at 2.49 Å
Cl ×24 at 0.7540 0.0000 0.0000; neighbours 1 Cu at 2.49 Å, 1 Er at 2.57 Å
Volume 259.9 Å³ per formula unit, formation energy -1827 kJ/mol

### MgI2
Space group P-3m1 (No. 164), 3 atoms in the conventional cell
Cell: a = 4.132 Å, c = 6.832 Å
Mg ×1 at 0.0000 0.0000 0.0000; neighbours 6 I at 2.90 Å
I ×2 at 0.3333 0.6667 0.2424; neighbours 3 Mg at 2.90 Å
Volume 101.0 Å³ per formula unit, formation energy -367 kJ/mol

### NdWO2
Space group I-4m2 (No. 119), 32 atoms in the conventional cell
Cell: a = 6.107 Å, c = 12.047 Å
Nd ×8 at 0.5000 0.7529 0.1222; neighbours 6 O at 2.40–2.46 Å
W ×8 at 0.0000 0.2180 0.0853; neighbours 4 O at 2.14–2.15 Å, 3 W at 2.66–2.79 Å
O ×8 at 0.2036 0.0000 0.1805; neighbours 2 W at 2.15 Å, 3 Nd at 2.40–2.46 Å
O ×8 at 0.0000 0.7068 0.4197; neighbours 2 W at 2.14 Å, 3 Nd at 2.42–2.45 Å
Volume 56.2 Å³ per formula unit, formation energy -754 kJ/mol

### LuB12
Space group Fm-3m (No. 225), 52 atoms in the conventional cell
Cell: a = 7.431 Å
Lu ×4 at 0.0000 0.0000 0.0000; neighbours 24 B at 2.76 Å
B ×48 at 0.6692 0.6692 0.5000; neighbours 5 B at 1.70–1.78 Å, 2 Lu at 2.76 Å
Volume 102.6 Å³ per formula unit, formation energy -308 kJ/mol


# Crystal structures (±3 kJ/mol per atom)

VOF3
Space group Pca2_1 (No. 29), 20 atoms in the conventional cell
Cell: a = 7.135 Å, b = 4.806 Å, c = 8.621 Å
V ×4 at 0.4670 0.9703 0.9556; neighbours 1 O at 1.56 Å, 4 F at 1.73–1.94 Å
O ×4 at 0.5659 0.1683 0.2937; neighbours 1 V at 1.56 Å
F ×4 at 0.5903 0.2599 0.6026; neighbours 1 V at 1.73 Å
F ×4 at 0.5548 0.3034 0.9296; neighbours 1 V at 1.73 Å
F ×4 at 0.7742 0.8603 0.4838; neighbours 2 V at 1.92–1.94 Å
Volume 73.9 Å³ per formula unit, formation energy −1264 kJ/mol

Li3Mn5Fe2O12
Space group P1 (No. 1), 66 atoms in the conventional cell
Cell: a = 5.004 Å, b = 5.087 Å, c = 29.042 Å, α = 88.41 °, β = 87.51 °, γ = 61.93 °
Li: neighbours 6 O at 1.95–2.48 Å
Mn: neighbours 6 O at 1.86–2.36 Å
Fe: neighbours 6 O at 1.95–2.16 Å
O: neighbours 2 to 3 Mn at 1.86–2.36 Å, 1 Fe at 1.95–2.16 Å, 1 to 2 Li at 1.95–2.48 Å
Volume 217.2 Å³ per formula unit, formation energy −4206 kJ/mol